# Crystal structures (computed, ±0.7 kcal/mol per atom)

Fe3BO5
Space group Pbam (No. 55), 36 atoms in the conventional cell
Cell: a = 9.413 Å, b = 12.292 Å, c = 3.035 Å
Fe ×2 at 0.5000 0.5000 0.5000; neighbours 6 O at 2.06–2.11 Å
Fe ×4 at 0.7435 0.8871 0.5000; neighbours 6 O at 2.00–2.07 Å
Fe ×4 at 0.0008 0.2245 0.0000; neighbours 6 O at 1.95–2.18 Å
Fe ×2 at 0.5000 0.0000 0.0000; neighbours 6 O at 2.02–2.18 Å
B ×4 at 0.7321 0.1387 0.5000; neighbours 3 O at 1.37 Å
O ×4 at 0.6570 0.0423 0.5000; neighbours 1 B at 1.38 Å, 3 Fe at 2.07–2.18 Å
O ×4 at 0.3779 0.3607 0.5000; neighbours 1 B at 1.37 Å, 3 Fe at 2.06–2.18 Å
O ×4 at 0.1096 0.6411 0.0000; neighbours 4 Fe at 1.95–2.02 Å
O ×4 at 0.1158 0.0805 0.0000; neighbours 5 Fe at 2.05–2.11 Å
O ×4 at 0.3406 0.7640 0.5000; neighbours 1 B at 1.38 Å, 3 Fe at 2.07–2.18 Å
Volume 87.8 Å³ per formula unit, formation energy -398 kcal/mol

---

PbFeBO4
Space group Pnma (No. 62), 28 atoms in the conventional cell
Cell: a = 7.025 Å, b = 5.953 Å, c = 8.268 Å
Fe ×4 at 0.0000 0.5000 0.0000; neighbours 6 O at 1.93–2.09 Å
B ×4 at 0.2804 0.7500 0.7684; neighbours 3 O at 1.38 Å
Pb ×4 at 0.0654 0.7500 0.3586; neighbours 4 O at 2.32–2.34 Å
O ×8 at 0.8324 0.5495 0.8029; neighbours 1 B at 1.38 Å, 1 Fe at 2.03 Å, 1 Pb at 2.34 Å
O ×4 at 0.6807 0.7500 0.5882; neighbours 1 B at 1.38 Å, 2 Fe at 2.09 Å
O ×4 at 0.3945 0.7500 0.3813; neighbours 2 Fe at 1.93 Å, 2 Pb at 2.32 Å
Volume 86.5 Å³ per formula unit, formation energy -313 kcal/mol

---

ScFe2BO5
Space group Pbam (No. 55), 36 atoms in the conventional cell
Cell: a = 9.502 Å, b = 12.445 Å, c = 3.143 Å
Sc ×4 at 0.7426 0.3845 0.5000; neighbours 6 O at 2.07–2.13 Å
Fe ×4 at 0.5017 0.2219 0.0000; neighbours 6 O at 1.96–2.24 Å
Fe ×2 at 0.5000 0.5000 0.0000; neighbours 6 O at 2.03–2.21 Å
Fe ×2 at 0.0000 0.5000 0.5000; neighbours 6 O at 2.10–2.16 Å
B ×4 at 0.7715 0.1375 0.5000; neighbours 3 O at 1.38 Å
O ×4 at 0.8452 0.0418 0.5000; neighbours 1 B at 1.38 Å, 1 Sc at 2.13 Å, 2 Fe at 2.21 Å
O ×4 at 0.6049 0.3583 0.0000; neighbours 2 Fe at 1.96–2.03 Å, 2 Sc at 2.07 Å
O ×4 at 0.6262 0.1390 0.5000; neighbours 1 B at 1.38 Å, 3 Fe at 2.10–2.22 Å
O ×4 at 0.8870 0.4184 0.0000; neighbours 3 Fe at 2.06–2.16 Å, 2 Sc at 2.13 Å
O ×4 at 0.8446 0.2333 0.5000; neighbours 1 B at 1.38 Å, 1 Sc at 2.12 Å, 2 Fe at 2.24 Å
Volume 92.9 Å³ per formula unit, formation energy -526 kcal/mol

---

SmFe3B4O12
Space group P1 (No. 1), 20 atoms in the conventional cell
Cell: a = 6.118 Å, b = 6.271 Å, c = 6.530 Å, α = 111.70 °, β = 96.62 °, γ = 110.74 °
Sm ×1 at 0.2034 0.0153 0.1665; neighbours 7 O at 2.26–2.69 Å
Fe ×1 at 0.7125 0.9862 0.4755; neighbours 5 O at 1.87–2.08 Å
Fe ×1 at 0.8429 0.4716 0.3910; neighbours 5 O at 1.84–2.16 Å
Fe ×1 at 0.5677 0.5718 0.0601; neighbours 6 O at 1.87–2.17 Å
B ×1 at 0.0331 0.4553 0.9829; neighbours 3 O at 1.36–1.42 Å
B ×1 at 0.2889 0.0115 0.7191; neighbours 4 O at 1.41–1.54 Å
B ×1 at 0.3120 0.6656 0.6403; neighbours 4 O at 1.43–1.54 Å, 1 B at 2.01 Å
B ×1 at 0.1902 0.3201 0.6328; neighbours 4 O at 1.42–1.54 Å, 1 B at 2.01 Å
O ×1 at 0.8403 0.4268 0.0712; neighbours 1 B at 1.36 Å, 2 Fe at 2.00–2.17 Å
O ×1 at 0.2570 0.6465 0.1133; neighbours 1 B at 1.36 Å, 1 Fe at 2.15 Å, 1 Sm at 2.36 Å
O ×1 at 0.9919 0.2971 0.7476; neighbours 2 B at 1.42–1.49 Å, 1 Fe at 2.06 Å
O ×1 at 0.6520 0.6421 0.3882; neighbours 3 Fe at 1.84–1.98 Å
O ×1 at 0.8107 0.9015 0.1707; neighbours 2 Fe at 1.87–2.08 Å, 1 Sm at 2.26 Å
O ×1 at 0.6033 0.1926 0.3913; neighbours 2 Fe at 1.84–1.87 Å, 1 Sm at 2.33 Å
O ×1 at 0.1973 0.0791 0.5482; neighbours 2 B at 1.42–1.45 Å, 1 Sm at 2.38 Å
O ×1 at 0.1175 0.7582 0.7100; neighbours 2 B at 1.54 Å, 1 Fe at 2.16 Å, 1 Sm at 2.69 Å
O ×1 at 0.4119 0.5523 0.7622; neighbours 2 B at 1.45 Å, 1 Fe at 2.01 Å
O ×1 at 0.4647 0.9009 0.6429; neighbours 2 B at 1.43–1.51 Å, 1 Fe at 2.00 Å
O ×1 at 0.3563 0.2045 0.9445; neighbours 1 B at 1.41 Å, 1 Fe at 1.98 Å, 1 Sm at 2.28 Å
O ×1 at 0.1463 0.4009 0.4418; neighbours 2 B at 1.54 Å, 1 Fe at 2.07 Å, 1 Sm at 2.59 Å
Volume 208.8 Å³ per formula unit, formation energy -1067 kcal/mol